# Crystal structures (computed, machine-learned potential, ±5 kJ/mol per atom)

### Fe2NiB
Space group I-4 (No. 82), 32 atoms in the conventional cell
Cell: a = 8.534 Å, c = 4.217 Å
Fe ×8 at 0.8633 0.5332 0.5131; neighbours 4 B at 2.16–2.20 Å, 8 Fe at 2.40–3.22 Å, 4 Ni at 2.41–3.30 Å
Fe ×8 at 0.0811 0.1126 0.7502; neighbours 2 B at 2.15–2.20 Å, 8 Fe at 2.37–3.22 Å, 5 Ni at 2.41–2.70 Å
Ni ×8 at 0.1729 0.2177 0.2536; neighbours 3 B at 2.10–2.26 Å, 9 Fe at 2.41–3.30 Å, 2 Ni at 2.55 Å
B ×8 at 0.7942 0.5472 0.0142; neighbours 3 Ni at 2.10–2.26 Å, 6 Fe at 2.15–2.20 Å
Volume 38.4 Å³ per formula unit, formation energy −60 kJ/mol

---

### FeNiB
Space group Fmmm (No. 69), 24 atoms in the conventional cell
Cell: a = 4.203 Å, b = 7.015 Å, c = 7.231 Å
Fe ×8 at 0.5000 0.8320 0.5000; neighbours 4 B at 2.17 Å, 3 Fe at 2.36–2.40 Å, 8 Ni at 2.63–2.70 Å
Ni ×8 at 0.0000 0.0000 0.6679; neighbours 4 B at 2.13 Å, 3 Ni at 2.41 Å, 8 Fe at 2.63–2.70 Å
B ×8 at 0.7500 0.2500 0.7500; neighbours 4 Ni at 2.13 Å, 4 Fe at 2.17 Å
Volume 26.6 Å³ per formula unit, formation energy −59 kJ/mol

---

### Fe2NiB
Space group Pnma (No. 62), 16 atoms in the conventional cell
Cell: a = 5.317 Å, b = 6.600 Å, c = 4.424 Å
Fe ×8 at 0.6803 0.0606 0.8516; neighbours 3 B at 2.09–2.25 Å, 6 Fe at 2.46–2.81 Å, 5 Ni at 2.53–2.72 Å
Ni ×4 at 0.5291 0.2500 0.3673; neighbours 2 B at 2.02 Å, 10 Fe at 2.53–2.72 Å, 2 Ni at 2.85 Å
B ×4 at 0.8758 0.2500 0.5512; neighbours 2 Ni at 2.02 Å, 6 Fe at 2.09–2.25 Å
Volume 38.8 Å³ per formula unit, formation energy −56 kJ/mol

---

### Fe3Ni20B6
Space group Fm-3m (No. 225), 116 atoms in the conventional cell
Cell: a = 10.408 Å
Fe ×4 at 0.0000 0.0000 0.5000; neighbours 12 Ni at 2.50 Å
Fe ×8 at 0.2500 0.2500 0.2500; neighbours 16 Ni at 2.38–2.86 Å
Ni ×48 at 0.1696 0.1696 0.5000; neighbours 2 B at 2.06 Å, 9 Ni at 2.37–2.59 Å, 3 Fe at 2.50–2.86 Å
Ni ×32 at 0.8822 0.8822 0.1178; neighbours 3 B at 2.08 Å, 1 Fe at 2.38 Å, 9 Ni at 2.45–2.59 Å
B ×24 at 0.0000 0.0000 0.2285; neighbours 8 Ni at 2.06–2.08 Å
Volume 281.9 Å³ per formula unit, formation energy −617 kJ/mol
Same arrangement of atoms: Ni20Al3B6, Co20Al3B6, Ni20Ga3B6

---

### Ni2FeBO5
Space group Pbam (No. 55), 36 atoms in the conventional cell
Cell: a = 9.164 Å, b = 12.195 Å, c = 2.982 Å
Fe ×4 at 0.2610 0.6147 0.5000; neighbours 6 O at 1.95–2.08 Å
Ni ×2 at 0.5000 0.5000 0.0000; neighbours 6 O at 2.01–2.09 Å
Ni ×2 at 0.5000 0.0000 0.5000; neighbours 6 O at 2.06 Å
Ni ×4 at 0.4998 0.7824 0.0000; neighbours 6 O at 1.95–2.11 Å
B ×4 at 0.2737 0.3603 0.5000; neighbours 3 O at 1.37 Å
O ×4 at 0.1239 0.3590 0.5000; neighbours 1 B at 1.37 Å, 3 Ni at 2.06–2.09 Å
O ×4 at 0.8831 0.4235 0.0000; neighbours 3 Ni at 2.03–2.06 Å, 2 Fe at 2.05 Å
O ×4 at 0.1509 0.7622 0.5000; neighbours 1 B at 1.38 Å, 1 Fe at 2.06 Å, 2 Ni at 2.11 Å
O ×4 at 0.1498 0.9580 0.5000; neighbours 1 B at 1.38 Å, 1 Fe at 2.08 Å, 2 Ni at 2.09 Å
O ×4 at 0.3926 0.6439 0.0000; neighbours 2 Fe at 1.95 Å, 2 Ni at 1.95–2.01 Å
Volume 83.3 Å³ per formula unit, formation energy −1595 kJ/mol

---

### FeB6O6
Space group C2/m (No. 12), 26 atoms in the conventional cell
Cell: a = 6.209 Å, b = 9.556 Å, c = 3.874 Å, β = 120.24 °
Fe ×2 at 0.0000 0.0000 0.5000; neighbours 6 O at 2.09–2.20 Å
B ×4 at 0.3668 0.0000 0.2158; neighbours 4 O at 1.45–1.47 Å, 1 B at 1.98 Å
B ×8 at 0.3332 0.7576 0.3661; neighbours 2 O at 1.57–1.78 Å, 2 B at 1.79 Å
O ×8 at 0.2429 0.8680 0.0191; neighbours 3 B at 1.47–1.78 Å, 1 Fe at 2.20 Å
O ×4 at 0.1393 0.5000 0.4139; neighbours 2 B at 1.45 Å, 1 Fe at 2.09 Å
Volume 99.3 Å³ per formula unit, formation energy −1636 kJ/mol